Crystal structure (computed, ±0.05 eV per atom)

### Hf2TcZn
Space group P4/mmm (No. 123), 4 atoms in the conventional cell
Cell: a = 4.578 Å, c = 3.329 Å
Hf ×2 at 0.0000 0.5000 0.0000; neighbours 4 Zn at 2.83 Å, 4 Tc at 2.83 Å, 6 Hf at 3.24–3.33 Å
Zn ×1 at 0.5000 0.5000 0.5000; neighbours 8 Hf at 2.83 Å, 4 Tc at 3.24 Å
Tc ×1 at 0.0000 0.0000 0.5000; neighbours 8 Hf at 2.83 Å, 4 Zn at 3.24 Å, 2 Tc at 3.33 Å
Volume 69.7 Å³ per formula unit, formation energy -1.52 eV per formula unit


Crystal structures (±0.05 eV/atom)

### MgZn2Mn4O8
Space group P-1 (No. 2), 15 atoms in the conventional cell
Cell: a = 5.926 Å, b = 6.007 Å, c = 6.024 Å, α = 118.81 °, β = 91.74 °, γ = 118.28 °
Mg ×1 at 0.5000 0.5000 0.0000; neighbours 6 O at 2.07–2.16 Å
Mn ×1 at 0.5000 0.0000 0.0000; neighbours 6 O at 2.11–2.29 Å
Mn ×1 at 0.5000 0.0000 0.5000; neighbours 6 O at 1.93–2.15 Å
Mn ×1 at 0.0000 0.5000 0.0000; neighbours 6 O at 2.13–2.21 Å
Mn ×1 at 0.0000 0.0000 0.5000; neighbours 6 O at 1.94–2.26 Å
Zn ×1 at 0.5000 0.5000 0.5000; neighbours 6 O at 2.06–2.18 Å
Zn ×1 at 0.0000 0.5000 0.5000; neighbours 6 O at 2.09–2.22 Å
O ×2 at 0.2840 0.5576 0.2810; neighbours 2 Mn at 1.93–2.13 Å, 2 Zn at 2.06–2.17 Å, 1 Mg at 2.15 Å
O ×2 at 0.2368 0.0070 0.7374; neighbours 3 Mn at 1.94–2.22 Å, 1 Mg at 2.16 Å, 1 Zn at 2.22 Å
O ×2 at 0.7380 0.4829 0.2425; neighbours 1 Mg at 2.07 Å, 2 Zn at 2.09–2.13 Å, 3 Mn at 2.11–2.26 Å
O ×2 at 0.2517 0.0023 0.2851; neighbours 4 Mn at 1.94–2.29 Å, 1 Zn at 2.18 Å
Volume 155.9 Å³ per formula unit, formation energy -2.055 eV/atom

### Ca5CoPb3
Space group P1 (No. 1), 18 atoms in the conventional cell
Cell: a = 6.767 Å, b = 9.308 Å, c = 9.409 Å, α = 60.65 °, β = 87.99 °, γ = 89.67 °
Ca ×1 at 0.2562 0.2855 0.7075; neighbours 2 Co at 2.85–2.87 Å, 5 Pb at 3.14–3.66 Å, 8 Ca at 3.67–4.32 Å
Ca ×1 at 0.7436 0.7631 0.2389; neighbours 5 Pb at 3.26–3.85 Å, 2 Co at 3.26 Å, 10 Ca at 3.90–4.28 Å
Ca ×1 at 0.2616 0.9898 0.2900; neighbours 2 Co at 2.84–3.01 Å, 5 Pb at 3.17–3.81 Å, 7 Ca at 3.71–4.26 Å
Ca ×1 at 0.7776 0.0016 0.7587; neighbours 2 Co at 3.13–3.26 Å, 5 Pb at 3.28–3.74 Å, 10 Ca at 3.82–4.39 Å
Ca ×1 at 0.2377 0.7152 0.0034; neighbours 2 Co at 2.89–3.09 Å, 5 Pb at 3.20–3.67 Å, 8 Ca at 3.79–4.39 Å
Ca ×1 at 0.7314 0.2466 0.0004; neighbours 2 Co at 3.12–3.16 Å, 5 Pb at 3.31–3.59 Å, 9 Ca at 3.85–4.32 Å
Ca ×1 at 0.9948 0.3174 0.3349; neighbours 6 Pb at 3.23–3.63 Å, 8 Ca at 3.34–4.16 Å
Ca ×1 at 0.9964 0.6757 0.6665; neighbours 6 Pb at 3.23–3.50 Å, 8 Ca at 3.34–4.13 Å
Ca ×1 at 0.5036 0.6502 0.6755; neighbours 6 Pb at 3.28–3.62 Å, 8 Ca at 3.34–4.18 Å
Ca ×1 at 0.5024 0.3468 0.3277; neighbours 6 Pb at 3.26–3.61 Å, 8 Ca at 3.34–4.23 Å
Co ×1 at 0.0847 0.0277 0.0046; neighbours 1 Co at 2.31 Å, 6 Ca at 2.84–3.26 Å, 1 Pb at 3.22 Å
Co ×1 at 0.4225 0.0052 0.9800; neighbours 1 Co at 2.31 Å, 6 Ca at 2.87–3.27 Å, 1 Pb at 3.49 Å
Pb ×1 at 0.2051 0.6166 0.3804; neighbours 9 Ca at 3.14–3.85 Å, 1 Pb at 3.48 Å
Pb ×1 at 0.7775 0.4037 0.5947; neighbours 9 Ca at 3.23–3.66 Å, 1 Pb at 3.48 Å
Pb ×1 at 0.3035 0.9952 0.6272; neighbours 9 Ca at 3.15–3.74 Å, 1 Pb at 3.42 Å, 1 Co at 3.49 Å
Pb ×1 at 0.7191 0.9979 0.4083; neighbours 9 Ca at 3.28–3.81 Å, 1 Pb at 3.42 Å
Pb ×1 at 0.2241 0.3601 0.0012; neighbours 9 Ca at 3.16–3.61 Å, 1 Co at 3.22 Å
Pb ×1 at 0.7582 0.6017 0.0000; neighbours 9 Ca at 3.23–3.67 Å
Volume 258.1 Å³ per formula unit, formation energy -0.397 eV/atom